Crystal structures of Pb3GeO5 (calculated, from a machine-learned potential, ±1.4 kcal/mol)

1) P1, 149.7 Å³ per formula unit, energy above the lowest 0.6 kcal/mol
   Ge: 4 O at 1.75–1.77 Å
   Pb: 4 O at 2.19–2.57 Å
   O: 0 to 1 Ge at 1.75–1.77 Å, 2 to 3 Pb at 2.19–2.57 Å

2) P2_1, 149.0 Å³ per formula unit, energy above the lowest 0.0 kcal/mol
   Ge: 4 O at 1.75–1.77 Å
   Pb: 4 to 5 O at 2.19–3.00 Å
   O: 0 to 1 Ge at 1.75–1.77 Å, 2 to 3 Pb at 2.19–3.00 Å

---

Crystal structures of Pb3HCl4OF (±6 kJ/mol)

a) P1, 230.7 Å³ per formula unit, relative energy 0.0 kJ/mol; a = 7.059 Å, b = 7.967 Å, c = 8.812 Å, α = 105.4 °, β = 103.4 °, γ = 93.0 °
   Pb: 0 to 2 O at 2.06–2.35 Å, 1 to 2 F at 2.27–2.76 Å, 3 to 6 Cl at 2.44–3.51 Å
   Cl: 3 to 5 Pb at 2.44–3.51 Å
   O: 3 Pb at 2.06–2.35 Å
   F: 4 Pb at 2.27–2.76 Å

b) P2_1/c, 222.2 Å³ per formula unit, relative energy 52.7 kJ/mol; a = 7.123 Å, b = 7.732 Å, c = 16.606 Å, β = 103.7 °
   Pb: 1 to 2 F at 2.46–2.57 Å, 5 to 6 Cl at 2.84–3.14 Å, 0 to 2 O at 2.25–2.40 Å
   Cl: 4 Pb at 2.84–3.14 Å
   O: 3 Pb at 2.25–2.40 Å
   F: 4 Pb at 2.46–2.57 Å